# Relaxed crystal structures (computed, from a machine-learned potential, ±5 kJ/mol per atom)

SrHo2Al2O7
Space group I4/mmm (No. 139), 24 atoms in the conventional cell
Cell: a = 3.676 Å, c = 19.396 Å
Sr ×2 at 0.5000 0.5000 0.0000; neighbours 12 O at 2.60–2.76 Å
Ho ×4 at 0.0000 0.0000 0.3182; neighbours 9 O at 2.19–2.64 Å
Al ×4 at 0.0000 0.0000 0.0962; neighbours 6 O at 1.85–2.11 Å
O ×8 at 0.0000 0.5000 0.1058; neighbours 2 Al at 1.85 Å, 2 Ho at 2.36 Å, 2 Sr at 2.76 Å
O ×2 at 0.0000 0.0000 0.0000; neighbours 2 Al at 1.87 Å, 4 Sr at 2.60 Å
O ×4 at 0.0000 0.0000 0.2051; neighbours 1 Al at 2.11 Å, 5 Ho at 2.19–2.64 Å
Volume 131.0 Å³ per formula unit, formation energy −4245 kJ/mol
Same arrangement of atoms: SrEu2Al2O7, CaCu2La2O7, RbK2Mn2F7, BaNd2Mn2O7

Ba8Mn3N8
Space group C2/m (No. 12), 38 atoms in the conventional cell
Cell: a = 19.604 Å, b = 5.616 Å, c = 7.896 Å, β = 106.52 °
Ba ×4 at 0.0276 0.0000 0.2608; neighbours 5 N at 2.80–2.92 Å
Ba ×4 at 0.3313 0.0000 0.5329; neighbours 5 N at 2.79–2.88 Å
Ba ×4 at 0.3964 0.0000 0.0472; neighbours 5 N at 2.69–3.57 Å
Ba ×4 at 0.1993 0.0000 0.8000; neighbours 5 N at 2.82–2.96 Å
Mn ×2 at 0.5000 0.0000 0.5000; neighbours 2 N at 1.73 Å
Mn ×4 at 0.1862 0.0000 0.2004; neighbours 3 N at 1.73–1.79 Å
N ×4 at 0.1075 0.0000 0.0173; neighbours 1 Mn at 1.79 Å, 5 Ba at 2.80–2.92 Å
N ×4 at 0.1783 0.0000 0.4136; neighbours 1 Mn at 1.73 Å, 5 Ba at 2.85–2.96 Å
N ×4 at 0.2717 0.0000 0.1667; neighbours 1 Mn at 1.77 Å, 5 Ba at 2.79–2.86 Å
N ×4 at 0.4790 0.0000 0.6983; neighbours 1 Mn at 1.73 Å, 5 Ba at 2.69–3.57 Å
Volume 416.7 Å³ per formula unit, formation energy −1162 kJ/mol

Li9Co5Mn2O16
Space group P1 (No. 1), 32 atoms in the conventional cell
Cell: a = 2.825 Å, b = 4.950 Å, c = 18.542 Å, α = 93.95 °, β = 90.73 °, γ = 90.31 °
Li ×1 at 0.5200 0.4913 0.9956; neighbours 6 O at 1.94–2.20 Å
Li ×1 at 0.0311 0.3778 0.1245; neighbours 6 O at 2.02–2.12 Å
Li ×1 at 0.5006 0.2530 0.2508; neighbours 6 O at 2.05–2.20 Å
Li ×1 at 0.9687 0.1328 0.3776; neighbours 6 O at 2.02–2.10 Å
Li ×1 at 0.4817 0.0027 0.5030; neighbours 6 O at 2.06–2.13 Å
Li ×1 at 0.0094 0.6168 0.8710; neighbours 6 O at 2.09–2.18 Å
Li ×1 at 0.4895 0.7519 0.7509; neighbours 6 O at 1.97–2.19 Å
Li ×1 at 0.9914 0.8693 0.6265; neighbours 6 O at 2.05–2.12 Å
Li ×1 at 0.5126 0.1263 0.8725; neighbours 6 O at 1.99–2.07 Å
Mn ×1 at 0.0166 0.0051 0.9957; neighbours 6 O at 1.77–2.01 Å
Mn ×1 at 0.9996 0.7539 0.2512; neighbours 6 O at 1.89–2.13 Å
Co ×1 at 0.5269 0.8720 0.1244; neighbours 6 O at 1.90–1.94 Å
Co ×1 at 0.4726 0.6323 0.3778; neighbours 6 O at 1.90–1.94 Å
Co ×1 at 0.9832 0.5017 0.5012; neighbours 6 O at 1.91 Å
Co ×1 at 0.4930 0.3718 0.6246; neighbours 6 O at 1.90–1.93 Å
Co ×1 at 0.0048 0.2420 0.7510; neighbours 6 O at 1.78–1.96 Å
O ×1 at 0.5106 0.8270 0.9439; neighbours 2 Mn at 1.89 Å, 4 Li at 1.97–2.18 Å
O ×1 at 0.0207 0.7163 0.0669; neighbours 2 Co at 1.90 Å, 1 Mn at 2.01 Å, 3 Li at 2.05–2.20 Å
O ×1 at 0.5506 0.5770 0.1873; neighbours 2 Mn at 1.89–2.12 Å, 1 Co at 1.93 Å, 3 Li at 2.02–2.06 Å
O ×1 at 0.9686 0.4690 0.3185; neighbours 2 Co at 1.93 Å, 1 Mn at 1.95 Å, 3 Li at 2.05–2.20 Å
O ×1 at 0.4775 0.3476 0.4418; neighbours 3 Co at 1.90 Å, 3 Li at 2.09–2.11 Å
O ×1 at 0.9979 0.9572 0.8047; neighbours 1 Co at 1.78 Å, 5 Li at 1.97–2.15 Å
O ×1 at 0.5000 0.0906 0.6891; neighbours 3 Co at 1.90–1.94 Å, 3 Li at 2.09 Å
O ×1 at 0.9872 0.2146 0.5649; neighbours 3 Co at 1.91–1.93 Å, 3 Li at 2.06–2.12 Å
O ×1 at 0.5222 0.1548 0.0597; neighbours 1 Co at 1.90 Å, 2 Mn at 1.96 Å, 3 Li at 2.11 Å
O ×1 at 0.0306 0.0381 0.1838; neighbours 2 Co at 1.93 Å, 1 Mn at 1.95 Å, 3 Li at 2.05–2.19 Å
O ×1 at 0.4483 0.9298 0.3154; neighbours 2 Mn at 1.89–2.13 Å, 1 Co at 1.94 Å, 3 Li at 2.02–2.07 Å
O ×1 at 0.9788 0.7864 0.4365; neighbours 3 Co at 1.91 Å, 3 Li at 2.10–2.13 Å
O ×1 at 0.4893 0.6578 0.5599; neighbours 3 Co at 1.91 Å, 3 Li at 2.07–2.12 Å
O ×1 at 0.0147 0.2907 0.9435; neighbours 1 Mn at 1.77 Å, 5 Li at 1.94–2.17 Å
O ×1 at 0.5016 0.4161 0.8032; neighbours 2 Co at 1.87–1.91 Å, 4 Li at 1.98–2.10 Å
O ×1 at 0.9997 0.5265 0.6824; neighbours 3 Co at 1.90–1.96 Å, 3 Li at 2.05–2.19 Å
Volume 258.6 Å³ per formula unit, formation energy −5770 kJ/mol

RbMg6Mn
Space group Pm (No. 6), 8 atoms in the conventional cell
Cell: a = 5.763 Å, b = 4.982 Å, c = 7.780 Å, β = 91.72 °
Rb ×1 at 0.3374 0.0000 0.5142; neighbours 12 Mg at 3.60–4.03 Å, 2 Mn at 3.76 Å, 2 Rb at 4.98 Å
Mg ×1 at 0.1306 0.5000 0.1873; neighbours 1 Mn at 2.78 Å, 7 Mg at 3.07–3.38 Å, 2 Rb at 3.73 Å
Mg ×1 at 0.6185 0.5000 0.9644; neighbours 2 Mn at 3.05–3.08 Å, 8 Mg at 3.06–3.38 Å
Mg ×1 at 0.8360 0.5000 0.5098; neighbours 1 Mn at 2.91 Å, 5 Mg at 3.07–3.46 Å, 4 Rb at 3.80 Å
Mg ×1 at 0.3131 0.0000 0.9956; neighbours 2 Mn at 3.03 Å, 8 Mg at 3.06–3.45 Å, 2 Rb at 3.75–4.03 Å
Mg ×1 at 0.8420 0.0000 0.7986; neighbours 2 Mn at 2.94 Å, 7 Mg at 3.08–3.45 Å, 2 Rb at 3.60–3.66 Å
Mg ×1 at 0.8118 0.0000 0.2009; neighbours 9 Mg at 3.10–3.46 Å, 2 Rb at 3.72–3.83 Å
Mn ×1 at 0.1104 0.5000 0.8293; neighbours 8 Mg at 2.78–3.08 Å, 2 Rb at 3.76 Å
Volume 223.3 Å³ per formula unit, formation energy 183 kJ/mol

Cu2ClO3
Space group P-1 (No. 2), 24 atoms in the conventional cell
Cell: a = 6.043 Å, b = 6.410 Å, c = 8.153 Å, α = 84.71 °, β = 80.03 °, γ = 87.91 °
Cu ×1 at 0.5000 0.0000 0.0000; neighbours 6 O at 1.82–2.27 Å
Cu ×1 at 0.0000 0.5000 0.5000; neighbours 6 O at 1.95–2.07 Å
Cu ×1 at 0.5000 0.5000 0.5000; neighbours 4 O at 1.86–1.88 Å
Cu ×1 at 0.0000 0.0000 0.0000; neighbours 4 O at 1.84–2.39 Å, 2 Cl at 2.18 Å
Cu ×2 at 0.7293 0.7081 0.7575; neighbours 4 O at 1.83–1.89 Å, 1 Cl at 2.85 Å
Cu ×2 at 0.2566 0.7816 0.2641; neighbours 4 O at 1.84–1.89 Å, 1 Cl at 2.67 Å
Cl ×2 at 0.7017 0.5187 0.1229; neighbours 1 O at 1.66 Å
Cl ×2 at 0.1079 0.9693 0.7333; neighbours 3 Cu at 2.18–2.85 Å
O ×2 at 0.7488 0.7258 0.9849; neighbours 1 Cl at 1.66 Å, 3 Cu at 1.89–2.39 Å
O ×2 at 0.2694 0.6964 0.4839; neighbours 3 Cu at 1.84–2.07 Å
O ×2 at 0.8917 0.4621 0.7406; neighbours 3 Cu at 1.83–1.95 Å
O ×2 at 0.4230 0.0297 0.2308; neighbours 3 Cu at 1.88 Å
O ×2 at 0.7523 0.1575 0.9595; neighbours 3 Cu at 1.82 Å
O ×2 at 0.2869 0.3102 0.4653; neighbours 3 Cu at 1.85–2.07 Å
Volume 77.4 Å³ per formula unit, formation energy −197 kJ/mol

RbFeO2
Space group C2/c (No. 15), 16 atoms in the conventional cell
Cell: a = 7.204 Å, b = 9.591 Å, c = 5.109 Å, β = 120.53 °
Rb ×4 at 0.5000 0.8536 0.7500; neighbours 6 O at 2.86–3.19 Å
Fe ×4 at 0.5000 0.4826 0.7500; neighbours 4 O at 1.88–1.90 Å, 2 Fe at 2.58 Å
O ×8 at 0.1647 0.0959 0.6382; neighbours 2 Fe at 1.88–1.90 Å, 3 Rb at 2.86–3.19 Å
Volume 76.0 Å³ per formula unit, formation energy −632 kJ/mol